Crystal structures (computed, from a machine-learned potential, ±5 kJ/mol per atom)

CsC3N3Se3
Space group P-1 (No. 2), 20 atoms in the conventional cell
Cell: a = 5.579 Å, b = 7.867 Å, c = 11.055 Å, α = 69.23 °, β = 87.59 °, γ = 83.05 °
Cs ×2 at 0.7503 0.2228 0.5595; neighbours 8 N at 3.14–4.00 Å, 2 Se at 3.88 Å
C ×2 at 0.7481 0.6426 0.7106; neighbours 1 N at 1.16 Å, 1 Se at 1.84 Å
C ×2 at 0.3090 0.8949 0.7644; neighbours 1 N at 1.17 Å, 1 Se at 1.83 Å
C ×2 at 0.1865 0.3382 0.7659; neighbours 1 N at 1.18 Å, 1 Se at 1.83 Å
Se ×2 at 0.7481 0.5556 0.8884; neighbours 1 C at 1.84 Å, 2 Se at 2.65 Å
Se ×2 at 0.5368 0.8776 0.8834; neighbours 1 C at 1.83 Å, 1 Se at 2.65 Å, 1 Cs at 3.89 Å
Se ×2 at 0.9602 0.2371 0.8857; neighbours 1 C at 1.83 Å, 1 Se at 2.65 Å, 1 Cs at 3.88 Å
N ×2 at 0.6730 0.5962 0.3145; neighbours 1 C at 1.18 Å, 2 Cs at 3.14–3.21 Å
N ×2 at 0.7483 0.6972 0.5980; neighbours 1 C at 1.16 Å, 4 Cs at 3.22–4.00 Å
N ×2 at 0.1711 0.9101 0.6837; neighbours 1 C at 1.17 Å, 2 Cs at 3.15–3.21 Å
Volume 225.2 Å³ per formula unit, formation energy 132 kJ/mol

SmHO2
Space group Pnma (No. 62), 16 atoms in the conventional cell
Cell: a = 11.100 Å, b = 3.647 Å, c = 5.100 Å
Sm ×4 at 0.3552 0.7500 0.6106; neighbours 6 O at 2.26–2.46 Å
H ×4 at 0.1002 0.7500 0.6499; neighbours 1 O at 0.98 Å
O ×4 at 0.5703 0.7500 0.6687; neighbours 1 H at 0.98 Å, 3 Sm at 2.41–2.46 Å
O ×4 at 0.8105 0.2500 0.6461; neighbours 3 Sm at 2.26 Å
Volume 51.6 Å³ per formula unit, formation energy -1074 kJ/mol

Crystal structures (±0.07 eV per atom)

Th5Sn4
Space group Pnma (No. 62), 36 atoms in the conventional cell
Cell: a = 8.201 Å, b = 15.732 Å, c = 8.309 Å
Th ×8; neighbours 6 Sn at 3.09–3.28 Å, 10 Th at 3.58–4.60 Å
Th ×8; neighbours 7 Sn at 3.24–3.62 Å, 11 Th at 3.83–4.84 Å
Th ×4; neighbours 6 Sn at 3.15–3.42 Å, 8 Th at 3.58–3.93 Å
Sn ×8; neighbours 8 Th at 3.09–3.62 Å
Sn ×4; neighbours 1 Sn at 2.96 Å, 8 Th at 3.17–3.42 Å
Sn ×4; neighbours 1 Sn at 2.96 Å, 8 Th at 3.15–3.48 Å
Volume 268.0 Å³ per formula unit, formation energy -6.63 eV per formula unit

MoSe2
Space group R3m (No. 160), 9 atoms in the conventional cell
Cell: a = 3.278 Å, c = 19.388 Å
Mo ×3; neighbours 6 Se at 2.52 Å
Se ×3; neighbours 3 Mo at 2.52 Å
Se ×3; neighbours 3 Mo at 2.52 Å
Volume 60.1 Å³ per formula unit, formation energy -2.28 eV per formula unit

Li7Co5O12
Space group P2/m (No. 10), 24 atoms in the conventional cell
Cell: a = 4.852 Å, b = 2.805 Å, c = 13.919 Å, β = 90.78 °
Li ×2; neighbours 6 O at 2.05–2.16 Å
Li ×1; neighbours 6 O at 2.07 Å
Li ×1; neighbours 6 O at 2.07 Å
Li ×2; neighbours 6 O at 1.94–2.12 Å
Li ×1; neighbours 6 O at 1.95–2.03 Å
Co ×2; neighbours 6 O at 1.90 Å
Co ×1; neighbours 6 O at 1.79–1.91 Å
Co ×2; neighbours 6 O at 1.90 Å
O ×2; neighbours 3 Co at 1.91 Å, 3 Li at 2.07 Å
O ×2; neighbours 3 Co at 1.91 Å, 3 Li at 2.10–2.12 Å
O ×2; neighbours 1 Co at 1.79 Å, 5 Li at 1.98–2.05 Å
O ×2; neighbours 3 Co at 1.90 Å, 3 Li at 2.12–2.16 Å
O ×2; neighbours 2 Co at 1.91 Å, 4 Li at 1.94–2.08 Å
O ×2; neighbours 3 Co at 1.91 Å, 3 Li at 2.07 Å
Volume 189.4 Å³ per formula unit, formation energy -41.30 eV per formula unit